# Cs2Se polymorphs (calculated, ±1.9 kJ/mol)

1) P2_1/c, 127.1 Å³ per formula unit, relative energy 0.0 kJ/mol
   Cs: 5 Se at 3.62–4.06 Å
   Cs: 4 Se at 3.47–3.55 Å
   Se: 9 Cs at 3.47–4.06 Å

2) P6_3/mmc, 118.0 Å³ per formula unit, relative energy 7.7 kJ/mol
   Cs: 6 Se at 3.93 Å
   Cs: 5 Se at 3.43–3.87 Å
   Se: 11 Cs at 3.43–3.93 Å

3) Pnma, 127.3 Å³ per formula unit, relative energy 0.0 kJ/mol
   Cs: 5 Se at 3.62–4.05 Å
   Cs: 4 Se at 3.47–3.56 Å
   Se: 9 Cs at 3.47–4.05 Å